# Mixtures of solids and their lowest-energy products at 0 K (calculated, machine-learned potential)

Dy2S3 + BeS: no products of lower energy found
YI3 + ZrI4: no products of lower energy found
CaS + Ba: no products of lower energy found
AgBr + PmBr3: no products of lower energy found
OsS2 + CdS: no products of lower energy found
FeBr3 + Sc → Fe + ScBr3   -4.75 ± 0.1 eV
Dy2S3 + Sb2S3: no products of lower energy found
3 TcO2 + 4 Eu → 3 Tc + 2 Eu2O3   -20.61 ± 0.3 eV
Sb2S3 + SnS: no products of lower energy found
Dy2Te3 + Sb2Te3: no products of lower energy found